## Li20Co21O40 polymorphs (calculated, ±13 kcal/mol)

1) P1, 649.9 Å³ per formula unit, energy above the lowest 0.0 kcal/mol; a = 8.007 Å, b = 9.827 Å, c = 9.889 Å, α = 80.2 °, β = 66.1 °, γ = 66.0 °
   Li: 3 to 6 O at 1.82–2.47 Å
   Co: 4 to 6 O at 1.87–2.12 Å
   O: 0 to 3 Li at 1.82–2.47 Å, 3 to 4 Co at 1.87–2.12 Å
2) I-4, 643.7 Å³ per formula unit, energy above the lowest 5.4 kcal/mol; a = 12.685 Å, c = 8.001 Å
   Li: 3 to 6 O at 1.84–2.18 Å
   Co: 4 to 6 O at 1.90–1.93 Å
   O: 3 to 4 Co at 1.90–1.93 Å, 0 to 3 Li at 1.84–2.18 Å